Crystal structure (computed, from a machine-learned potential, ±0.03 eV per atom)

### MnSb2Se4
Space group C2/m (No. 12), 28 atoms in the conventional cell
Cell: a = 13.233 Å, b = 3.946 Å, c = 15.346 Å, β = 114.72 °
Mn ×2 at 0.5000 0.5000 0.5000; neighbours 6 Se at 2.71 Å
Mn ×2 at 0.0000 0.0000 0.0000; neighbours 6 Se at 2.63–2.75 Å
Sb ×4 at 0.8576 0.5000 0.1317; neighbours 3 Se at 2.60–2.71 Å
Sb ×4 at 0.7656 0.0000 0.6246; neighbours 3 Se at 2.62–2.71 Å
Se ×4 at 0.9889 0.0000 0.8246; neighbours 1 Mn at 2.63 Å, 2 Sb at 2.71 Å
Se ×4 at 0.8419 0.5000 0.9573; neighbours 1 Sb at 2.60 Å, 2 Mn at 2.75 Å
Se ×4 at 0.8928 0.5000 0.5495; neighbours 1 Sb at 2.62 Å, 2 Mn at 2.72 Å
Se ×4 at 0.6648 0.5000 0.6795; neighbours 1 Mn at 2.71 Å, 2 Sb at 2.71 Å
Volume 182.0 Å³ per formula unit, formation energy -3.38 eV per formula unit